## Crystal structures (calculated, ±5 kJ/mol per atom)

### SrZnPb
Space group P6_3/mmc (No. 194), 6 atoms in the conventional cell
Cell: a = 4.669 Å, c = 8.971 Å
Sr ×2 at 0.0000 0.0000 0.0000; neighbours 6 Zn at 3.51 Å, 6 Pb at 3.51 Å, 8 Sr at 4.49–4.67 Å
Zn ×2 at 0.6667 0.3333 0.2500; neighbours 3 Pb at 2.70 Å, 6 Sr at 3.51 Å
Pb ×2 at 0.6667 0.3333 0.7500; neighbours 3 Zn at 2.70 Å, 6 Sr at 3.51 Å
Volume 84.7 Å³ per formula unit, formation energy -148 kJ/mol
Same arrangement of atoms: BaAgBi, CeCuGe, YCuSi, LiBaSb

---

### Mg6CrMn
Space group Amm2 (No. 38), 16 atoms in the conventional cell
Cell: a = 4.954 Å, b = 6.188 Å, c = 10.734 Å
Mg ×4 at 0.5000 0.7500 0.0820; neighbours 8 Mg at 3.07–3.09 Å, 2 Mn at 3.09–3.11 Å, 2 Cr at 3.09–3.11 Å
Mg ×4 at 0.0000 0.2490 0.4135; neighbours 8 Mg at 3.02–3.18 Å, 2 Cr at 3.04 Å, 2 Mn at 3.05 Å
Mg ×2 at 0.0000 0.5000 0.1713; neighbours 2 Mn at 3.03 Å, 10 Mg at 3.03–3.17 Å
Mg ×2 at 0.0000 0.0000 0.1718; neighbours 10 Mg at 3.02–3.18 Å, 2 Cr at 3.02 Å
Mn ×2 at 0.5000 0.5000 0.3332; neighbours 10 Mg at 3.03–3.11 Å, 2 Cr at 3.09 Å
Cr ×2 at 0.5000 0.0000 0.3331; neighbours 10 Mg at 3.02–3.11 Å, 2 Mn at 3.09 Å
Volume 164.5 Å³ per formula unit, formation energy 139 kJ/mol

---

### Tl5Sb10As3S22
Space group P1 (No. 1), 40 atoms in the conventional cell
Cell: a = 7.353 Å, b = 8.680 Å, c = 17.509 Å, α = 103.82 °, β = 91.44 °, γ = 109.90 °
Tl ×1 at 0.6848 0.7522 0.6219; neighbours 7 S at 3.00–3.56 Å
Tl ×1 at 0.3232 0.2476 0.3794; neighbours 6 S at 3.05–3.46 Å
Tl ×1 at 0.2260 0.6551 0.1852; neighbours 7 S at 3.06–3.61 Å
Tl ×1 at 0.7733 0.3620 0.8117; neighbours 7 S at 3.08–3.56 Å
Tl ×1 at 0.7911 0.9300 0.9759; neighbours 7 S at 3.03–3.58 Å
Sb ×1 at 0.2944 0.7782 0.8113; neighbours 4 S at 2.51–2.79 Å
Sb ×1 at 0.7081 0.2256 0.1919; neighbours 4 S at 2.48–2.83 Å
Sb ×1 at 0.1601 0.7963 0.5977; neighbours 4 S at 2.43–2.80 Å
Sb ×1 at 0.8544 0.2114 0.4077; neighbours 4 S at 2.43–2.78 Å
Sb ×1 at 0.4098 0.7873 0.4106; neighbours 3 S at 2.44–2.59 Å
Sb ×1 at 0.5856 0.2088 0.5922; neighbours 3 S at 2.44–2.60 Å
Sb ×1 at 0.7545 0.8199 0.2076; neighbours 3 S at 2.44–2.53 Å
Sb ×1 at 0.2419 0.1834 0.7974; neighbours 3 S at 2.47–2.52 Å
Sb ×1 at 0.2992 0.0736 0.0183; neighbours 3 S at 2.43–2.54 Å
Sb ×1 at 0.8729 0.6739 0.3957; neighbours 3 S at 2.43–2.48 Å
As ×1 at 0.1347 0.3300 0.6161; neighbours 3 S at 2.25–2.27 Å
As ×1 at 0.2631 0.5471 0.9698; neighbours 3 S at 2.18–2.32 Å
As ×1 at 0.7489 0.4425 0.0247; neighbours 3 S at 2.27 Å
S ×1 at 0.9121 0.7195 0.0883; neighbours 1 As at 2.27 Å, 1 Sb at 2.53 Å, 2 Tl at 3.11–3.28 Å
S ×1 at 0.0640 0.2705 0.9093; neighbours 1 As at 2.31 Å, 1 Sb at 2.49 Å, 2 Tl at 3.12–3.44 Å
S ×1 at 0.4515 0.9665 0.6893; neighbours 1 Sb at 2.43 Å, 2 Tl at 3.00–3.56 Å
S ×1 at 0.5706 0.0402 0.3114; neighbours 1 Sb at 2.43 Å, 2 Tl at 3.05–3.59 Å
S ×1 at 0.4783 0.3856 0.0880; neighbours 1 As at 2.27 Å, 1 Sb at 2.54 Å, 1 Tl at 3.61 Å
S ×1 at 0.5010 0.5786 0.8957; neighbours 1 As at 2.18 Å, 2 Tl at 3.03–3.33 Å
S ×1 at 0.0174 0.8605 0.3086; neighbours 2 Sb at 2.46–2.48 Å, 2 Tl at 3.22–3.26 Å
S ×1 at 0.9880 0.1457 0.6880; neighbours 1 As at 2.27 Å, 1 Sb at 2.52 Å, 2 Tl at 3.28–3.31 Å
S ×1 at 0.0907 0.6835 0.9159; neighbours 1 As at 2.32 Å, 1 Sb at 2.51 Å, 2 Tl at 3.08–3.58 Å
S ×1 at 0.9177 0.3238 0.0871; neighbours 1 As at 2.27 Å, 1 Sb at 2.54 Å, 2 Tl at 3.06–3.30 Å
S ×1 at 0.0420 0.5457 0.6805; neighbours 1 As at 2.27 Å, 2 Sb at 2.79 Å, 1 Tl at 3.40 Å
S ×1 at 0.9804 0.4483 0.3224; neighbours 3 Sb at 2.45–2.83 Å, 1 Tl at 3.51 Å
S ×1 at 0.5468 0.5716 0.3264; neighbours 2 Sb at 2.43–2.59 Å, 1 Tl at 3.11 Å
S ×1 at 0.4445 0.4246 0.6729; neighbours 1 As at 2.25 Å, 1 Sb at 2.59 Å, 1 Tl at 3.14 Å
S ×1 at 0.7227 0.9619 0.4886; neighbours 2 Sb at 2.44–2.78 Å, 1 Tl at 3.25 Å
S ×1 at 0.2733 0.0357 0.5134; neighbours 2 Sb at 2.44–2.75 Å, 1 Tl at 3.27 Å
S ×1 at 0.4724 0.9478 0.0931; neighbours 2 Sb at 2.46–2.61 Å, 2 Tl at 3.17–3.36 Å
S ×1 at 0.4971 0.0810 0.9089; neighbours 2 Sb at 2.43–2.67 Å, 2 Tl at 3.21–3.43 Å
S ×1 at 0.7036 0.3920 0.4926; neighbours 2 Sb at 2.46–2.60 Å, 2 Tl at 3.08–3.44 Å
S ×1 at 0.2992 0.6087 0.5084; neighbours 2 Sb at 2.48–2.55 Å, 2 Tl at 3.11–3.46 Å
S ×1 at 0.0289 0.8907 0.7930; neighbours 2 Sb at 2.47–2.51 Å, 1 Tl at 3.56 Å
S ×1 at 0.9617 0.0968 0.1943; neighbours 2 Sb at 2.44–2.48 Å
Volume 1013.3 Å³ per formula unit, formation energy -1210 kJ/mol